Relaxed crystal structures (computed, ±1.2 kcal/mol per atom)

Mo3H9I3Cl4O4
Space group P2_1/c (No. 14), 92 atoms in the conventional cell
Cell: a = 9.644 Å, b = 9.605 Å, c = 17.801 Å, β = 101.42 °
Mo ×4 at 0.5852 0.3281 0.9984
Mo ×4 at 0.6719 0.5857 0.0023
Mo ×4 at 0.4645 0.5051 0.8945
H ×4 at 0.1558 0.2757 0.1466
H ×4 at 0.7335 0.7944 0.7899
H ×4 at 0.0879 0.6616 0.2536
H ×4 at 0.0242 0.7955 0.1978
H ×4 at 0.0726 0.2281 0.2439
H ×4 at 0.7606 0.4197 0.6477
H ×4 at 0.7009 0.4467 0.7211
H ×4 at 0.8446 0.0520 0.8338
H ×4 at 0.9786 0.0769 0.8954
I ×4 at 0.7154 0.0692 0.9985
I ×4 at 0.9306 0.7118 0.9992
I ×4 at 0.4231 0.5246 0.7341
Cl ×4 at 0.7079 0.4226 0.9008
Cl ×4 at 0.3834 0.2620 0.8962
Cl ×4 at 0.7760 0.4158 0.1010
Cl ×4 at 0.4527 0.2535 0.0952
O ×4 at 0.1885 0.2713 0.2019
O ×4 at 0.0003 0.2066 0.2769
O ×4 at 0.7704 0.1064 0.2011
O ×4 at 0.9457 0.4327 0.3406
Volume 404.1 Å³ per formula unit, formation energy -496 kcal/mol

SmHIClO13
Space group P2_1/c (No. 14), 68 atoms in the conventional cell
Cell: a = 9.699 Å, b = 7.025 Å, c = 13.371 Å, β = 103.04 °
Sm ×4 at 0.4874 0.8875 0.6774
H ×4 at 0.1652 0.8399 0.9204
I ×4 at 0.4073 0.8829 0.9172
Cl ×4 at 0.8056 0.7324 0.8588
O ×4 at 0.3967 0.6955 0.0083
O ×4 at 0.6054 0.9179 0.9841
O ×4 at 0.4290 0.0638 0.8215
O ×4 at 0.2108 0.8999 0.8707
O ×4 at 0.7458 0.8721 0.6044
O ×4 at 0.1578 0.7274 0.6138
O ×4 at 0.5665 0.2091 0.6807
O ×4 at 0.8486 0.9731 0.6235
O ×4 at 0.0729 0.8199 0.1624
O ×4 at 0.7201 0.5812 0.8897
O ×4 at 0.8892 0.8177 0.9481
O ×4 at 0.7072 0.8758 0.8030
O ×4 at 0.8882 0.6577 0.7937
Volume 221.9 Å³ per formula unit, formation energy -284 kcal/mol

InH4NCl4
Space group I4_1/a (No. 88), 40 atoms in the conventional cell, origin choice 2
Cell: a = 6.967 Å, c = 15.020 Å
In ×4 at 0.5000 0.2500 0.8750
H ×16 at 0.3872 0.7895 0.5854
N ×4 at 0.5000 0.7500 0.6250
Cl ×16 at 0.3351 0.4848 0.7905
Volume 182.3 Å³ per formula unit, formation energy -219 kcal/mol